Ternary oxides from P2O5 and oxides of the lanthanides (calculated, machine-learned potential, ±2 kcal/mol)

| element | reaction | energy per formula unit of product (kcal/mol) |
| --- | --- | --- |
| La | La2O3 + P2O5 -> 2 LaPO4 | -76 |
| Ce | Ce2O3 + P2O5 -> 2 CePO4 | -72 |
| Pr | Pr2O3 + P2O5 -> 2 PrPO4 | -71 |
| Nd | Nd2O3 + P2O5 -> 2 NdPO4 | -70 |
| Sm | Sm2O3 + P2O5 -> 2 SmPO4 | -67 |
| Eu | Eu2O3 + P2O5 -> 2 EuPO4 | -63 |
| Gd | Gd2O3 + P2O5 -> 2 GdPO4 | -65 |
| Tb | Tb2O3 + P2O5 -> 2 TbPO4 | -64 |
| Dy | Dy2O3 + P2O5 -> 2 DyPO4 | -64 |
| Ho | Ho2O3 + P2O5 -> 2 HoPO4 | -64 |
| Er | Er2O3 + P2O5 -> 2 ErPO4 | -64 |
| Tm | Tm2O3 + P2O5 -> 2 TmPO4 | -63 |
| Yb | Yb2O3 + P2O5 -> 2 YbPO4 | -61 |
| Lu | Lu2O3 + P2O5 -> 2 LuPO4 | -60 |


Ternary oxides from H2O and oxides of the 3d metals (±0.16 eV)

- Mn: reaction MnO + H2O → MnH2O2, reaction energy per formula unit formed -0.17 eV
- Co: reaction CoO + H2O → CoH2O2, reaction energy per formula unit formed -0.15 eV
- Ni: reaction NiO + H2O → NiH2O2, reaction energy per formula unit formed -0.14 eV
- Cu: reaction CuO + H2O → CuH2O2, reaction energy per formula unit formed 0.06 eV
- Zn: reaction ZnO + H2O → ZnH2O2, reaction energy per formula unit formed -0.01 eV


Crystal structures (±3 kJ/mol per atom)

### BiMoO5
Space group P2_1/c (No. 14), 56 atoms in the conventional cell
Cell: a = 10.951 Å, b = 4.887 Å, c = 14.493 Å, β = 90.43 °
Bi ×4 at 0.8659 0.8205 0.7124
Bi ×4 at 0.3249 0.6222 0.3914
Mo ×4 at 0.3455 0.1082 0.1294
Mo ×4 at 0.8518 0.3889 0.9077
O ×4 at 0.2764 0.3901 0.2057
O ×4 at 0.0440 0.7550 0.5208
O ×4 at 0.5559 0.7670 0.4459
O ×4 at 0.8622 0.4809 0.6351
O ×4 at 0.2693 0.0211 0.3693
O ×4 at 0.8220 0.4250 0.3185
O ×4 at 0.1924 0.3063 0.0412
O ×4 at 0.9703 0.9707 0.3131
O ×4 at 0.2957 0.6913 0.5435
O ×4 at 0.5581 0.4388 0.2977
Volume 97.0 Å³ per formula unit, formation energy -985 kJ/mol

### Li3Co2Cu3O10
Space group P-1 (No. 2), 18 atoms in the conventional cell
Cell: a = 4.952 Å, b = 4.989 Å, c = 7.379 Å, α = 76.32 °, β = 74.72 °, γ = 82.28 °
Li ×2 at 0.4980 0.7877 0.3994
Li ×1 at 0.0000 0.5000 0.5000
Co ×2 at 0.0242 0.8919 0.6884
Cu ×1 at 0.5000 0.0000 0.0000
Cu ×2 at 0.9993 0.3091 0.8956
O ×2 at 0.2402 0.0159 0.8334
O ×2 at 0.8146 0.6515 0.9237
O ×2 at 0.7954 0.8692 0.5322
O ×2 at 0.2276 0.8090 0.2286
O ×2 at 0.2470 0.6073 0.6383
Volume 170.4 Å³ per formula unit, formation energy -1879 kJ/mol


Ternary oxides from Ga2O3 and oxides of the lanthanides (±0.08 eV)

{"element": "La", "reaction": "La2O3 + Ga2O3 = 2 LaGaO3", "reaction energy per formula unit formed (eV)": "-0.48"}
{"element": "Ce", "reaction": "Ce2O3 + Ga2O3 = 2 CeGaO3", "reaction energy per formula unit formed (eV)": "-0.36"}
{"element": "Pr", "reaction": "Pr2O3 + Ga2O3 = 2 PrGaO3", "reaction energy per formula unit formed (eV)": "-0.35"}
{"element": "Nd", "reaction": "Nd2O3 + Ga2O3 = 2 NdGaO3", "reaction energy per formula unit formed (eV)": "-0.34"}
{"element": "Eu", "reaction": "Eu2O3 + Ga2O3 = 2 EuGaO3", "reaction energy per formula unit formed (eV)": "-0.16"}
{"element": "Gd", "reaction": "Gd2O3 + Ga2O3 = 2 GdGaO3", "reaction energy per formula unit formed (eV)": "-0.23"}
{"element": "Tb", "reaction": "Tb2O3 + Ga2O3 = 2 TbGaO3", "reaction energy per formula unit formed (eV)": "-0.20"}
{"element": "Dy", "reaction": "Dy2O3 + Ga2O3 = 2 DyGaO3", "reaction energy per formula unit formed (eV)": "-0.19"}
{"element": "Ho", "reaction": "Ho2O3 + Ga2O3 = 2 HoGaO3", "reaction energy per formula unit formed (eV)": "-0.18"}
{"element": "Er", "reaction": "Er2O3 + Ga2O3 = 2 ErGaO3", "reaction energy per formula unit formed (eV)": "-0.17"}
{"element": "Tm", "reaction": "Tm2O3 + Ga2O3 = 2 TmGaO3", "reaction energy per formula unit formed (eV)": "-0.13"}
{"element": "Lu", "reaction": "Lu2O3 + Ga2O3 = 2 LuGaO3", "reaction energy per formula unit formed (eV)": "-0.10"}


Ternary oxides from CdO and oxides of group 14

| element | reaction | energy per formula unit of product (eV) | change in volume (%) |
| --- | --- | --- | --- |
| C | CO2 + CdO ⟶ CdCO3 | -0.85 | -16.0 |
| Si | SiO2 + CdO ⟶ CdSiO3 | -0.24 | -0.2 |
| Ge | GeO2 + CdO ⟶ CdGeO3 | -0.22 | 10.1 |
| Sn | SnO2 + CdO ⟶ CdSnO3 | -0.11 | 4.2 |
| Pb | PbO2 + CdO ⟶ CdPbO3 | -0.19 | 6.8 |


Crystal structures (±0.03 eV per atom)

### MgCuAlW2O8
Space group P1 (No. 1), 13 atoms in the conventional cell
Cell: a = 5.009 Å, b = 5.531 Å, c = 6.023 Å, α = 82.63 °, β = 87.72 °, γ = 64.13 °
Mg ×1 at 0.5374 0.0761 0.7872; neighbours 6 O at 2.01–2.22 Å
Al ×1 at 0.4683 0.1422 0.2501; neighbours 5 O at 1.80–1.96 Å
Cu ×1 at 0.9140 0.3301 0.4593; neighbours 3 O at 1.92–2.01 Å
W ×1 at 0.3122 0.6499 0.6085; neighbours 5 O at 1.76–2.06 Å
W ×1 at 0.8085 0.5422 0.9813; neighbours 6 O at 1.83–2.10 Å
O ×1 at 0.3194 0.8826 0.3826; neighbours 1 W at 1.76 Å, 1 Al at 1.96 Å
O ×1 at 0.3176 0.3082 0.5042; neighbours 1 Al at 1.85 Å, 1 Cu at 2.00 Å, 1 Mg at 2.03 Å, 1 W at 2.06 Å
O ×1 at 0.3777 0.7984 0.8554; neighbours 2 W at 1.89–2.10 Å, 1 Mg at 2.01 Å
O ×1 at 0.2304 0.3038 0.0075; neighbours 1 Al at 1.80 Å, 1 W at 1.94 Å, 1 Mg at 2.07 Å
O ×1 at 0.7375 0.8435 0.1154; neighbours 1 W at 1.83 Å, 1 Al at 1.88 Å, 1 Mg at 2.22 Å
O ×1 at 0.7087 0.3129 0.2028; neighbours 1 Al at 1.82 Å, 1 W at 1.92 Å, 1 Cu at 1.92 Å
O ×1 at 0.6943 0.3599 0.7494; neighbours 1 Cu at 2.01 Å, 2 W at 2.01–2.05 Å, 1 Mg at 2.03 Å
O ×1 at 0.9052 0.7400 0.6917; neighbours 2 W at 1.94–2.09 Å, 1 Mg at 2.09 Å
Volume 148.9 Å³ per formula unit, formation energy -27.90 eV per formula unit

### ErBO3
Space group C2/c (No. 15), 60 atoms in the conventional cell
Cell: a = 11.248 Å, b = 6.506 Å, c = 9.485 Å, β = 112.85 °
Er ×4 at 0.7500 0.2500 0.0000; neighbours 8 O at 2.24–2.44 Å
Er ×8 at 0.9144 0.2559 0.5007; neighbours 8 O at 2.22–2.43 Å
B ×8 at 0.3801 0.5377 0.7533; neighbours 4 O at 1.44–1.50 Å
B ×4 at 0.0000 0.6760 0.7500; neighbours 4 O at 1.44–1.50 Å
O ×8 at 0.3749 0.5915 0.8988; neighbours 1 B at 1.45 Å, 3 Er at 2.24–2.43 Å
O ×8 at 0.2771 0.5930 0.6109; neighbours 1 B at 1.44 Å, 3 Er at 2.23–2.44 Å
O ×8 at 0.9515 0.5663 0.6071; neighbours 1 B at 1.44 Å, 3 Er at 2.22–2.42 Å
O ×8 at 0.1085 0.8084 0.7482; neighbours 2 B at 1.50 Å, 2 Er at 2.31–2.33 Å
O ×4 at 0.0000 0.1349 0.7500; neighbours 2 B at 1.50 Å, 2 Er at 2.32 Å
Volume 53.3 Å³ per formula unit, formation energy -17.41 eV per formula unit


Crystal structures (±0.7 kcal/mol per atom)

### CaCoNi2O7
Space group P2_1/c (No. 14), 88 atoms in the conventional cell
Cell: a = 6.963 Å, b = 13.582 Å, c = 10.322 Å, β = 106.40 °
Ca ×4 at 0.8679 0.5283 0.1764; neighbours 10 O at 2.39–3.00 Å
Ca ×4 at 0.6728 0.8846 0.0256; neighbours 8 O at 2.24–2.54 Å
Co ×4 at 0.3986 0.6816 0.9229; neighbours 6 O at 1.76–1.96 Å
Co ×4 at 0.0327 0.7248 0.7295; neighbours 6 O at 1.78–1.95 Å
Ni ×4 at 0.1788 0.8515 0.0066; neighbours 4 O at 1.78–1.89 Å
Ni ×4 at 0.5965 0.0066 0.3103; neighbours 5 O at 1.80–2.05 Å
Ni ×4 at 0.5209 0.6969 0.2170; neighbours 5 O at 1.84–2.05 Å
Ni ×4 at 0.1259 0.1821 0.5852; neighbours 6 O at 1.83–1.96 Å
O ×4 at 0.3162 0.9481 0.9363; neighbours 1 O at 1.43 Å, 1 Ni at 1.89 Å, 2 Ca at 2.30–2.54 Å
O ×4 at 0.0453 0.8849 0.1238; neighbours 1 Ni at 1.78 Å, 1 Co at 1.86 Å, 2 Ca at 2.50–2.78 Å
O ×4 at 0.9712 0.8084 0.8656; neighbours 2 Ni at 1.83–1.96 Å, 1 Co at 1.95 Å, 1 Ca at 2.91 Å
O ×4 at 0.3699 0.2622 0.0972; neighbours 2 Ni at 1.83–2.05 Å, 1 Co at 1.85 Å, 1 Ca at 2.34 Å
O ×4 at 0.0398 0.3168 0.8975; neighbours 1 Co at 1.78 Å, 1 Ni at 1.86 Å, 1 Ca at 2.39 Å
O ×4 at 0.8804 0.3588 0.1139; neighbours 1 Ni at 1.90 Å, 2 Co at 1.93–1.95 Å, 1 Ca at 2.40 Å
O ×4 at 0.5971 0.4216 0.1795; neighbours 1 Co at 1.76 Å, 1 Ni at 1.80 Å, 1 Ca at 2.39 Å
O ×4 at 0.2309 0.5208 0.2994; neighbours 1 O at 1.43 Å, 1 Ni at 1.88 Å, 2 Ca at 2.49–2.54 Å
O ×4 at 0.1924 0.4496 0.0664; neighbours 2 Ni at 1.82–1.87 Å, 2 Ca at 2.44–3.00 Å
O ×4 at 0.6089 0.9198 0.8052; neighbours 2 Ni at 1.84–1.87 Å, 2 Ca at 2.24–2.62 Å
O ×4 at 0.2933 0.7682 0.7848; neighbours 2 Co at 1.83 Å, 1 Ni at 1.96 Å
O ×4 at 0.4134 0.7192 0.5635; neighbours 2 Ni at 1.84–1.92 Å, 1 Co at 1.96 Å, 1 Ca at 2.41 Å
O ×4 at 0.7862 0.6841 0.7304; neighbours 1 Co at 1.81 Å, 1 Ni at 1.83 Å, 1 Ca at 2.24 Å
O ×4 at 0.5022 0.8909 0.5781; neighbours 2 Ni at 1.84–2.05 Å, 1 Co at 1.84 Å, 1 Ca at 2.69 Å
Volume 117.1 Å³ per formula unit, formation energy -300 kcal/mol

### LiCr2O4
Space group P4_322 (No. 95), 28 atoms in the conventional cell
Cell: a = 5.717 Å, c = 8.322 Å
Li ×4 at 0.2517 0.2517 0.1250; neighbours 4 O at 1.94 Å
Cr ×4 at 0.2457 0.5000 0.7500; neighbours 6 O at 1.97 Å
Cr ×4 at 0.0000 0.7526 0.0000; neighbours 6 O at 1.89–1.96 Å
O ×8 at 0.2414 0.4735 0.5132; neighbours 3 Cr at 1.89–1.98 Å, 1 Li at 1.95 Å
O ×8 at 0.7585 0.9819 0.0154; neighbours 3 Cr at 1.91–1.97 Å, 1 Li at 1.94 Å
Volume 68.0 Å³ per formula unit, formation energy -362 kcal/mol


Crystal structures (±3 kJ/mol per atom)

### Li2BiBO4
Space group Pnma (No. 62), 32 atoms in the conventional cell
Cell: a = 10.348 Å, b = 6.317 Å, c = 5.100 Å
Li ×8; neighbours 4 O at 1.90–2.00 Å
Bi ×4; neighbours 5 O at 2.18–2.92 Å
B ×4; neighbours 4 O at 1.46–1.54 Å
O ×8; neighbours 1 B at 1.46 Å, 2 Li at 1.90–1.96 Å, 1 Bi at 2.24 Å
O ×4; neighbours 1 B at 1.51 Å, 2 Li at 1.99 Å, 1 Bi at 2.19 Å
O ×4; neighbours 1 B at 1.54 Å, 2 Li at 2.00 Å, 2 Bi at 2.18–2.92 Å
Volume 83.4 Å³ per formula unit, formation energy -1585 kJ/mol

---

### Li7Co3Mn2O12
Space group Cm (No. 8), 48 atoms in the conventional cell
Cell: a = 28.695 Å, b = 2.842 Å, c = 4.958 Å, β = 99.36 °
Li ×2; neighbours 6 O at 1.96–2.20 Å
Li ×2; neighbours 6 O at 2.02–2.13 Å
Li ×2; neighbours 5 O at 1.92–2.32 Å
Li ×2; neighbours 6 O at 2.08–2.22 Å
Li ×2; neighbours 6 O at 1.91–2.30 Å
Li ×2; neighbours 6 O at 1.89–2.33 Å
Li ×2; neighbours 6 O at 1.98–2.06 Å
Mn ×2; neighbours 6 O at 1.90–1.96 Å
Mn ×2; neighbours 6 O at 1.87–1.95 Å
Co ×2; neighbours 6 O at 1.92–1.95 Å
Co ×2; neighbours 6 O at 2.01–2.09 Å
Co ×2; neighbours 6 O at 1.82–1.93 Å
O ×2; neighbours 1 Co at 1.95 Å, 2 Mn at 1.96 Å, 3 Li at 2.15–2.17 Å
O ×2; neighbours 2 Mn at 1.90 Å, 1 Co at 2.05 Å, 3 Li at 2.12–2.30 Å
O ×2; neighbours 1 Co at 1.84 Å, 5 Li at 1.90–2.06 Å
O ×2; neighbours 2 Co at 1.93 Å, 1 Mn at 1.93 Å, 3 Li at 2.20–2.22 Å
O ×2; neighbours 1 Mn at 1.87 Å, 2 Co at 2.01 Å, 3 Li at 2.13–2.22 Å
O ×2; neighbours 4 Li at 1.89–2.02 Å, 2 Co at 1.93 Å
O ×2; neighbours 2 Mn at 1.95 Å, 3 Li at 1.96–2.08 Å, 1 Co at 2.09 Å
O ×2; neighbours 1 Co at 1.82 Å, 5 Li at 1.91–2.05 Å
O ×2; neighbours 1 Mn at 1.90 Å, 2 Co at 1.92 Å, 2 Li at 2.27 Å
O ×2; neighbours 1 Mn at 1.93 Å, 3 Li at 1.97–2.08 Å, 2 Co at 2.06 Å
O ×2; neighbours 2 Co at 1.91 Å, 4 Li at 1.92–2.10 Å
O ×2; neighbours 2 Mn at 1.93 Å, 1 Co at 1.94 Å, 3 Li at 2.32 Å
Volume 199.4 Å³ per formula unit, formation energy -4273 kJ/mol

---

### VNO3
Space group P-1 (No. 2), 20 atoms in the conventional cell
Cell: a = 3.176 Å, b = 5.265 Å, c = 17.321 Å, α = 88.47 °, β = 84.81 °, γ = 90.00 °
V ×2; neighbours 4 O at 1.62–1.81 Å
V ×2; neighbours 1 N at 1.78 Å, 4 O at 1.78–2.13 Å
N ×2; neighbours 1 O at 1.17 Å, 1 V at 1.78 Å
N ×2; neighbours 1 O at 1.15 Å
O ×2; neighbours 2 V at 1.62–2.13 Å
O ×2; neighbours 2 V at 1.69–1.90 Å
O ×2; neighbours 2 V at 1.81 Å
O ×2; neighbours 2 V at 1.78 Å
O ×2; neighbours 1 N at 1.15 Å
O ×2; neighbours 1 N at 1.17 Å
Volume 72.1 Å³ per formula unit, formation energy -591 kJ/mol

---

### Li5Mn7Fe3O20
Space group P1 (No. 1), 70 atoms in the conventional cell
Cell: a = 5.717 Å, b = 5.805 Å, c = 24.079 Å, α = 83.64 °, β = 83.31 °, γ = 60.74 °
Li: neighbours 4 O at 1.90–2.03 Å
Mn: neighbours 6 O at 1.88–2.21 Å
Fe: neighbours 6 O at 1.98–2.06 Å
O: neighbours 1 to 3 Mn at 1.88–2.21 Å, 1 Li at 1.90–2.03 Å, 0 to 2 Fe at 1.98–2.06 Å
Volume 345.5 Å³ per formula unit, formation energy -6785 kJ/mol